Crystal structures of Sc2Nb3Ge4 (computed, from a machine-learned potential, ±7 meV/atom)

1) Pnma, 156.6 Å³ per formula unit, energy above the lowest 0 meV/atom; a = 6.799 Å, b = 13.223 Å, c = 6.966 Å
   Sc (0.993, 0.906, 0.676): 7 Ge at 2.75–2.96 Å, 7 Nb at 3.26–3.75 Å, 4 Sc at 3.49–4.14 Å
   Nb (0.157, 0.874, 0.171): 6 Ge at 2.59–2.77 Å, 5 Nb at 2.97–3.57 Å, 5 Sc at 3.26–3.75 Å
   Nb (0.333, 0.750, 0.490): 6 Ge at 2.65–2.79 Å, 4 Nb at 2.97–3.01 Å, 4 Sc at 3.30–3.36 Å
   Ge (0.181, 0.040, 0.964): 4 Nb at 2.59–2.79 Å, 1 Ge at 2.72 Å, 4 Sc at 2.75–2.96 Å
   Ge (0.958, 0.750, 0.389): 1 Ge at 2.55 Å, 6 Nb at 2.61–2.77 Å, 2 Sc at 2.89 Å
   Ge (0.192, 0.750, 0.852): 1 Ge at 2.55 Å, 4 Nb at 2.68–2.77 Å, 4 Sc at 2.76–2.91 Å

2) Pnma, 155.0 Å³ per formula unit, energy above the lowest 159 meV/atom; a = 6.771 Å, b = 13.201 Å, c = 6.937 Å
   Sc (0.853, 0.375, 0.335): 6 Ge at 2.59–2.77 Å, 7 Nb at 2.98–3.80 Å, 3 Sc at 3.31–3.58 Å
   Nb (0.676, 0.250, 0.997): 6 Ge at 2.58–2.92 Å, 4 Sc at 2.98–3.11 Å, 4 Nb at 3.22–3.34 Å
   Nb (0.516, 0.408, 0.680): 7 Ge at 2.71–3.02 Å, 5 Sc at 3.19–3.80 Å, 5 Nb at 3.22–3.52 Å
   Ge (0.696, 0.458, 0.034): 3 Sc at 2.59–2.72 Å, 5 Nb at 2.71–3.02 Å
   Ge (0.546, 0.250, 0.399): 1 Ge at 2.54 Å, 4 Nb at 2.61–2.92 Å, 4 Sc at 2.66–2.69 Å
   Ge (0.818, 0.250, 0.652): 1 Ge at 2.54 Å, 6 Nb at 2.58–2.92 Å, 2 Sc at 2.77 Å


Crystal structures of Sc2NiGa

A) Pmm2, 69.1 Å³ per formula unit, relative energy 0 meV/atom; a = 3.226 Å, b = 4.524 Å, c = 4.736 Å
   Sc (0.500, 0.500, 0.845): 4 Ga at 2.77–2.96 Å, 4 Ni at 2.82 Å, 6 Sc at 3.12–3.44 Å
   Sc (0.500, 0.000, 0.391): 4 Ni at 2.66–3.07 Å, 4 Ga at 2.80 Å, 6 Sc at 3.12–3.44 Å
   Ga (0.000, 0.500, 0.321): 8 Sc at 2.77–2.96 Å, 2 Ni at 2.88 Å
   Ni (0.000, 0.000, 0.943): 8 Sc at 2.66–3.07 Å, 2 Ga at 2.88 Å
B) Fm-3m, 69.1 Å³ per formula unit, relative energy 2 meV/atom; a = 6.515 Å
   Sc (0.750, 0.250, 0.750): 4 Ni at 2.82 Å, 4 Ga at 2.82 Å, 6 Sc at 3.26 Å
   Ga (0.500, 0.000, 0.000): 8 Sc at 2.82 Å
   Ni (0.000, 0.000, 0.000): 8 Sc at 2.82 Å


Crystal structures of Sc2OsIr

A) P4/mmm, 65.3 Å³ per formula unit, relative energy 5 meV/atom
   Sc: 4 Os at 2.77 Å, 4 Ir at 2.77 Å, 6 Sc at 3.19 Å
   Ir: 8 Sc at 2.77 Å, 2 Ir at 3.19 Å, 4 Os at 3.20 Å
   Os: 8 Sc at 2.77 Å, 2 Os at 3.19 Å, 4 Ir at 3.20 Å
B) Fm-3m, 65.2 Å³ per formula unit, relative energy 0 meV/atom
   Sc: 4 Os at 2.77 Å, 4 Ir at 2.77 Å, 6 Sc at 3.19 Å
   Ir: 8 Sc at 2.77 Å, 6 Os at 3.19 Å
   Os: 8 Sc at 2.77 Å, 6 Ir at 3.19 Å


Crystal structures of Sc2RhPd (±0.6 kcal/mol)

a) Fm-3m, 67.9 Å³ per formula unit, energy above the lowest 0.2 kcal/mol; a = 6.475 Å
   Sc (0.250, 0.250, 0.750): 4 Rh at 2.80 Å, 4 Pd at 2.80 Å, 6 Sc at 3.24 Å
   Pd (0.000, 0.000, 0.000): 8 Sc at 2.80 Å, 6 Rh at 3.24 Å
   Rh (0.500, 0.500, 0.500): 8 Sc at 2.80 Å, 6 Pd at 3.24 Å

b) P4/mmm, 67.8 Å³ per formula unit, energy above the lowest 0.0 kcal/mol; a = 4.606 Å, c = 3.197 Å
   Sc (0.500, 0.000, 0.500): 4 Pd at 2.80 Å, 4 Rh at 2.80 Å, 6 Sc at 3.20–3.26 Å
   Pd (0.500, 0.500, 0.000): 8 Sc at 2.80 Å, 2 Pd at 3.20 Å, 4 Rh at 3.26 Å
   Rh (0.000, 0.000, 0.000): 8 Sc at 2.80 Å, 2 Rh at 3.20 Å, 4 Pd at 3.26 Å